# Crystal structures (calculated, ±0.03 eV per atom)

### Li6Co3P8O29
Space group P1 (No. 1), 92 atoms in the conventional cell
Cell: a = 9.523 Å, b = 9.548 Å, c = 13.635 Å, α = 87.87 °, β = 87.74 °, γ = 61.26 °
Li: neighbours 4 O at 1.81–2.34 Å
Co: neighbours 6 O at 1.79–2.08 Å
P: neighbours 4 O at 1.47–1.61 Å
O: neighbours 1 to 2 P at 1.47–1.61 Å, 0 to 1 Co at 1.79–2.08 Å, 0 to 3 Li at 1.81–2.34 Å
Volume 543.0 Å³ per formula unit, formation energy -99.44 eV per formula unit

---

### LiCoP2O7
Space group C2/c (No. 15), 88 atoms in the conventional cell
Cell: a = 9.256 Å, b = 7.822 Å, c = 12.757 Å, β = 110.27 °
Li ×8 at 0.1188 0.8873 0.6459; neighbours 4 O at 1.97–2.07 Å
Co ×8 at 0.3570 0.2333 0.3592; neighbours 6 O at 1.89–1.93 Å
P ×8 at 0.3795 0.9552 0.0750; neighbours 4 O at 1.50–1.60 Å
P ×8 at 0.3313 0.5833 0.6361; neighbours 4 O at 1.51–1.57 Å
O ×8 at 0.2006 0.4043 0.0182; neighbours 2 P at 1.57–1.60 Å
O ×8 at 0.7347 0.9230 0.3657; neighbours 1 P at 1.52 Å, 1 Co at 1.89 Å, 1 Li at 2.05 Å
O ×8 at 0.4851 0.5975 0.6181; neighbours 1 P at 1.52 Å, 1 Co at 1.92 Å, 1 Li at 2.01 Å
O ×8 at 0.3223 0.5944 0.1825; neighbours 1 P at 1.52 Å, 1 Co at 1.90 Å, 1 Li at 2.07 Å
O ×8 at 0.2961 0.7304 0.7004; neighbours 1 P at 1.51 Å, 1 Co at 1.93 Å, 1 Li at 1.97 Å
O ×8 at 0.4109 0.7966 0.0164; neighbours 1 P at 1.53 Å, 1 Co at 1.91 Å
O ×8 at 0.0233 0.4588 0.6493; neighbours 1 P at 1.50 Å, 1 Co at 1.89 Å
Volume 108.3 Å³ per formula unit, formation energy -24.64 eV per formula unit

---

### Li4CoP2O8
Space group P-1 (No. 2), 15 atoms in the conventional cell
Cell: a = 4.819 Å, b = 5.112 Å, c = 6.121 Å, α = 94.78 °, β = 93.62 °, γ = 98.54 °
Li ×2 at 0.1536 0.2930 0.5172; neighbours 4 O at 1.91–1.96 Å
Li ×2 at 0.3460 0.6154 0.2056; neighbours 4 O at 1.89–2.20 Å
Co ×1 at 0.0000 0.0000 0.0000; neighbours 6 O at 2.06–2.21 Å
P ×2 at 0.3684 0.8250 0.7326; neighbours 4 O at 1.53–1.55 Å
O ×2 at 0.2221 0.6940 0.9220; neighbours 1 P at 1.54 Å, 1 Li at 1.89 Å, 1 Co at 2.06 Å
O ×2 at 0.2471 0.6760 0.5123; neighbours 1 P at 1.53 Å, 3 Li at 1.95–1.98 Å
O ×2 at 0.3134 0.1870 0.2423; neighbours 1 P at 1.54 Å, 2 Li at 1.96–2.20 Å, 1 Co at 2.11 Å
O ×2 at 0.2969 0.1105 0.7493; neighbours 1 P at 1.55 Å, 2 Li at 1.91–2.04 Å, 1 Co at 2.21 Å
Volume 148.2 Å³ per formula unit, formation energy -37.09 eV per formula unit


# Crystal structures (±3 kJ/mol per atom)

### LiCoP2O7
Space group Pc (No. 7), 44 atoms in the conventional cell
Cell: a = 8.328 Å, b = 5.003 Å, c = 13.414 Å, β = 117.03 °
Li ×2 at 0.0844 0.5094 0.7070
Li ×2 at 0.5040 0.9613 0.0896
Co ×2 at 0.7707 0.0003 0.0210
Co ×2 at 0.2287 0.5227 0.4668
P ×2 at 0.6724 0.5194 0.6383
P ×2 at 0.3212 0.0067 0.3537
P ×2 at 0.8019 0.4930 0.3835
P ×2 at 0.1950 0.9823 0.1167
O ×2 at 0.1957 0.2237 0.3555
O ×2 at 0.4794 0.5594 0.0582
O ×2 at 0.1820 0.6840 0.0960
O ×2 at 0.2770 0.1248 0.0510
O ×2 at 0.7229 0.3344 0.9410
O ×2 at 0.8024 0.8008 0.9121
O ×2 at 0.5073 0.9591 0.9484
O ×2 at 0.2468 0.2749 0.8445
O ×2 at 0.9841 0.4162 0.8967
O ×2 at 0.6687 0.4685 0.7546
O ×2 at 0.3444 0.9582 0.7426
O ×2 at 0.0247 0.8902 0.6098
O ×2 at 0.8090 0.6650 0.1286
O ×2 at 0.7144 0.8134 0.6373
Volume 124.4 Å³ per formula unit, formation energy -2331 kJ/mol

---

### Li6Co5P8O28
Space group P-1 (No. 2), 94 atoms in the conventional cell
Cell: a = 9.061 Å, b = 10.235 Å, c = 12.916 Å, α = 86.85 °, β = 73.24 °, γ = 65.79 °
Li ×2 at 0.0790 0.4321 0.1970
Li ×2 at 0.0635 0.8855 0.4220
Li ×2 at 0.1217 0.0095 0.1982
Li ×1 at 0.5000 0.5000 0.0000
Li ×2 at 0.2337 0.7930 0.9871
Li ×2 at 0.8164 0.5622 0.3924
Li ×1 at 0.5000 0.5000 0.5000
Co ×2 at 0.5209 0.7534 0.5666
Co ×2 at 0.7845 0.9960 0.2625
Co ×2 at 0.1007 0.2887 0.8957
Co ×2 at 0.4928 0.2476 0.9273
Co ×2 at 0.8996 0.7177 0.6132
P ×2 at 0.4323 0.2023 0.6914
P ×2 at 0.7074 0.9682 0.5334
P ×2 at 0.3021 0.0349 0.9577
P ×2 at 0.5444 0.7957 0.8161
P ×2 at 0.8002 0.4403 0.0968
P ×2 at 0.8264 0.3036 0.7911
P ×2 at 0.7960 0.3019 0.2975
P ×2 at 0.8282 0.4380 0.5953
O ×2 at 0.6597 0.5381 0.0527
O ×2 at 0.9187 0.3630 0.3092
O ×2 at 0.7311 0.3993 0.7086
O ×2 at 0.9087 0.2985 0.0285
O ×2 at 0.2664 0.1864 0.7450
O ×2 at 0.6887 0.3110 0.8927
O ×2 at 0.2663 0.2590 0.2329
O ×2 at 0.5117 0.2861 0.0905
O ×2 at 0.0678 0.6246 0.1895
O ×2 at 0.3242 0.9597 0.5687
O ×2 at 0.5481 0.0459 0.6319
O ×2 at 0.5145 0.2258 0.7692
O ×2 at 0.1399 0.0312 0.4415
O ×2 at 0.8295 0.9661 0.0941
O ×2 at 0.9272 0.2956 0.5285
O ×2 at 0.2943 0.9548 0.0601
O ×2 at 0.0578 0.4975 0.3852
O ×2 at 0.2882 0.1868 0.9722
O ×2 at 0.7198 0.8142 0.5331
O ×2 at 0.9342 0.1495 0.7389
O ×2 at 0.9062 0.5111 0.1187
O ×2 at 0.3475 0.6692 0.5999
O ×2 at 0.4495 0.8224 0.7316
O ×2 at 0.4146 0.3063 0.6029
O ×2 at 0.1108 0.8559 0.7442
O ×2 at 0.2895 0.6056 0.7896
O ×2 at 0.5155 0.0465 0.1268
O ×2 at 0.6944 0.5405 0.5473
Volume 521.6 Å³ per formula unit, formation energy -10655 kJ/mol